Relaxed crystal structures (computed, from a machine-learned potential, ±0.7 kcal/mol per atom)

### Li4Co5O12
Space group P2_1 (No. 4), 42 atoms in the conventional cell
Cell: a = 4.836 Å, b = 8.338 Å, c = 9.683 Å, β = 99.97 °
Li ×2; neighbours 6 O at 1.96–2.10 Å
Li ×2; neighbours 6 O at 2.00–2.32 Å
Li ×2; neighbours 6 O at 1.97–2.21 Å
Li ×2; neighbours 6 O at 1.96–2.25 Å
Co ×2; neighbours 6 O at 1.87–1.91 Å
Co ×2; neighbours 6 O at 1.86–1.90 Å
Co ×2; neighbours 6 O at 1.86–1.91 Å
Co ×2; neighbours 6 O at 1.82–1.87 Å
Co ×2; neighbours 6 O at 1.81–1.89 Å
O ×2; neighbours 3 Co at 1.87–1.91 Å, 2 Li at 2.17–2.21 Å
O ×2; neighbours 3 Co at 1.87–1.89 Å, 1 Li at 2.02 Å
O ×2; neighbours 3 Co at 1.87–1.89 Å, 2 Li at 2.13–2.32 Å
O ×2; neighbours 2 Co at 1.82 Å, 2 Li at 2.00–2.09 Å
O ×2; neighbours 2 Co at 1.85 Å, 3 Li at 2.03–2.08 Å
O ×2; neighbours 2 Co at 1.85–1.87 Å, 3 Li at 2.03–2.18 Å
O ×2; neighbours 3 Co at 1.86–1.88 Å, 1 Li at 2.27 Å
O ×2; neighbours 3 Co at 1.87–1.91 Å, 2 Li at 2.12–2.25 Å
O ×2; neighbours 3 Co at 1.86 Å, 1 Li at 2.07 Å
O ×2; neighbours 2 Co at 1.86–1.89 Å, 3 Li at 1.96–2.18 Å
O ×2; neighbours 2 Co at 1.82–1.85 Å, 2 Li at 1.96–1.98 Å
O ×2; neighbours 2 Co at 1.81–1.85 Å, 2 Li at 2.08–2.10 Å
Volume 192.2 Å³ per formula unit, formation energy -661 kcal/mol

### Li4Co3O7
Space group P-1 (No. 2), 28 atoms in the conventional cell
Cell: a = 2.800 Å, b = 7.490 Å, c = 10.936 Å, α = 96.71 °, β = 97.28 °, γ = 100.69 °
Li ×2; neighbours 6 O at 1.95–2.14 Å
Li ×2; neighbours 6 O at 2.03–2.18 Å
Li ×1; neighbours 6 O at 2.07–2.09 Å
Li ×2; neighbours 6 O at 1.97–2.10 Å
Li ×1; neighbours 6 O at 2.00–2.03 Å
Co ×2; neighbours 6 O at 1.78–1.96 Å
Co ×2; neighbours 6 O at 1.91 Å
Co ×2; neighbours 6 O at 1.90–1.91 Å
O ×2; neighbours 3 Co at 1.90–1.92 Å, 3 Li at 2.06–2.14 Å
O ×2; neighbours 2 Co at 1.86–1.90 Å, 4 Li at 1.97–2.09 Å
O ×2; neighbours 3 Co at 1.91 Å, 3 Li at 2.07–2.09 Å
O ×2; neighbours 3 Co at 1.91 Å, 3 Li at 2.08–2.12 Å
O ×2; neighbours 1 Co at 1.78 Å, 5 Li at 1.95–2.03 Å
O ×2; neighbours 3 Co at 1.91–1.96 Å, 3 Li at 2.07–2.10 Å
O ×2; neighbours 3 Co at 1.91 Å, 3 Li at 2.08–2.18 Å
Volume 110.6 Å³ per formula unit, formation energy -559 kcal/mol

### Li9Co7O16
Space group R-3m (No. 166), 96 atoms in the conventional cell
Cell: a = 2.794 Å, c = 113.485 Å
Li ×6; neighbours 6 O at 2.01–2.17 Å
Li ×6; neighbours 6 O at 2.05–2.09 Å
Li ×6; neighbours 6 O at 2.07 Å
Li ×6; neighbours 6 O at 2.07 Å
Li ×3; neighbours 6 O at 2.09 Å
Co ×6; neighbours 6 O at 1.90–1.92 Å
Co ×6; neighbours 6 O at 1.91 Å
Co ×6; neighbours 6 O at 1.91 Å
Co ×3; neighbours 6 O at 1.91 Å
O ×6; neighbours 3 Co at 1.90 Å, 3 Li at 2.17 Å
O ×6; neighbours 6 Li at 2.01–2.09 Å
O ×6; neighbours 3 Co at 1.92 Å, 3 Li at 2.05 Å
O ×6; neighbours 3 Co at 1.91 Å, 3 Li at 2.07 Å
O ×6; neighbours 3 Co at 1.91 Å, 3 Li at 2.07 Å
O ×6; neighbours 3 Co at 1.91 Å, 3 Li at 2.07 Å
O ×6; neighbours 3 Co at 1.91 Å, 3 Li at 2.08 Å
O ×6; neighbours 3 Co at 1.91 Å, 3 Li at 2.09 Å
Volume 255.8 Å³ per formula unit, formation energy -1245 kcal/mol

### Li7Co5O12
Space group P2_1 (No. 4), 48 atoms in the conventional cell
Cell: a = 4.849 Å, b = 8.392 Å, c = 9.423 Å, β = 99.77 °
Li ×2; neighbours 6 O at 2.00–2.05 Å
Li ×2; neighbours 6 O at 1.98–2.14 Å
Li ×2; neighbours 6 O at 1.96–2.15 Å
Li ×2; neighbours 6 O at 2.01–2.12 Å
Li ×2; neighbours 6 O at 1.98–2.12 Å
Li ×2; neighbours 6 O at 2.01–2.13 Å
Li ×2; neighbours 6 O at 2.01–2.12 Å
Co ×2; neighbours 6 O at 1.90 Å
Co ×2; neighbours 6 O at 1.88–1.92 Å
Co ×2; neighbours 6 O at 1.84–1.92 Å
Co ×2; neighbours 6 O at 1.87–1.92 Å
Co ×2; neighbours 6 O at 1.85–1.93 Å
O ×2; neighbours 3 Co at 1.91–1.93 Å, 3 Li at 2.08 Å
O ×2; neighbours 3 Co at 1.90–1.93 Å, 3 Li at 2.07–2.09 Å
O ×2; neighbours 2 Co at 1.88 Å, 4 Li at 1.96–2.04 Å
O ×2; neighbours 2 Co at 1.84–1.88 Å, 4 Li at 1.98–2.12 Å
O ×2; neighbours 2 Co at 1.85–1.89 Å, 4 Li at 2.01–2.08 Å
O ×2; neighbours 2 Co at 1.86–1.88 Å, 4 Li at 2.01–2.09 Å
O ×2; neighbours 2 Co at 1.85–1.87 Å, 4 Li at 2.01–2.10 Å
O ×2; neighbours 2 Co at 1.88–1.90 Å, 4 Li at 1.98–2.06 Å
O ×2; neighbours 3 Co at 1.90 Å, 3 Li at 2.08–2.15 Å
O ×2; neighbours 3 Co at 1.90–1.92 Å, 3 Li at 2.07–2.14 Å
O ×2; neighbours 3 Co at 1.90 Å, 3 Li at 2.08–2.14 Å
O ×2; neighbours 3 Co at 1.90–1.92 Å, 3 Li at 2.06–2.14 Å
Volume 188.9 Å³ per formula unit, formation energy -963 kcal/mol

### Li2CoO2
Space group C2/m (No. 12), 10 atoms in the conventional cell
Cell: a = 9.383 Å, b = 3.714 Å, c = 2.808 Å, β = 106.28 °
Li ×4; neighbours 4 O at 1.94–1.97 Å
Co ×2; neighbours 4 O at 1.87–1.93 Å
O ×4; neighbours 2 Co at 1.87–1.93 Å, 4 Li at 1.94–1.97 Å
Volume 47.0 Å³ per formula unit, formation energy -198 kcal/mol

### Li4Co3O7
Space group Cm (No. 8), 56 atoms in the conventional cell
Cell: a = 4.847 Å, b = 19.595 Å, c = 4.918 Å, β = 109.14 °
Li ×4; neighbours 6 O at 1.95–2.11 Å
Li ×4; neighbours 6 O at 2.07–2.09 Å
Li ×4; neighbours 6 O at 2.04–2.13 Å
Li ×2; neighbours 6 O at 1.94–2.14 Å
Li ×2; neighbours 6 O at 2.00–2.06 Å
Co ×4; neighbours 6 O at 1.85–1.93 Å
Co ×4; neighbours 6 O at 1.85–1.93 Å
Co ×4; neighbours 6 O at 1.91 Å
O ×4; neighbours 3 Co at 1.91–1.92 Å, 3 Li at 2.08 Å
O ×4; neighbours 3 Co at 1.91–1.93 Å, 3 Li at 2.08–2.11 Å
O ×4; neighbours 2 Co at 1.85 Å, 4 Li at 1.97–2.14 Å
O ×2; neighbours 2 Co at 1.88 Å, 4 Li at 1.94–2.04 Å
O ×4; neighbours 3 Co at 1.90–1.93 Å, 3 Li at 2.07–2.10 Å
O ×4; neighbours 3 Co at 1.91–1.93 Å, 3 Li at 2.08 Å
O ×4; neighbours 2 Co at 1.85–1.90 Å, 4 Li at 1.95–2.10 Å
O ×2; neighbours 2 Co at 1.85 Å, 4 Li at 1.97–2.09 Å
Volume 110.3 Å³ per formula unit, formation energy -563 kcal/mol

### Li7Co5O12
Space group C2/m (No. 12), 48 atoms in the conventional cell
Cell: a = 28.197 Å, b = 2.804 Å, c = 4.852 Å, β = 99.15 °
Li ×4; neighbours 6 O at 2.05–2.16 Å
Li ×4; neighbours 6 O at 2.07 Å
Li ×4; neighbours 6 O at 1.94–2.11 Å
Li ×2; neighbours 6 O at 1.95–2.03 Å
Co ×2; neighbours 6 O at 1.79–1.91 Å
Co ×4; neighbours 6 O at 1.90 Å
Co ×4; neighbours 6 O at 1.90 Å
O ×4; neighbours 2 Co at 1.91 Å, 4 Li at 1.94–2.08 Å
O ×4; neighbours 3 Co at 1.91 Å, 3 Li at 2.07 Å
O ×4; neighbours 3 Co at 1.90 Å, 3 Li at 2.11–2.16 Å
O ×4; neighbours 1 Co at 1.79 Å, 5 Li at 1.98–2.05 Å
O ×4; neighbours 3 Co at 1.91 Å, 3 Li at 2.07 Å
O ×4; neighbours 3 Co at 1.91 Å, 3 Li at 2.10–2.12 Å
Volume 189.4 Å³ per formula unit, formation energy -952 kcal/mol

### Li4Co3O7
Space group P-1 (No. 2), 28 atoms in the conventional cell
Cell: a = 2.799 Å, b = 7.934 Å, c = 10.278 Å, α = 78.16 °, β = 82.22 °, γ = 89.91 °
Li ×2; neighbours 6 O at 2.05–2.11 Å
Li ×2; neighbours 6 O at 2.02–2.19 Å
Li ×2; neighbours 6 O at 1.96–2.13 Å
Li ×1; neighbours 6 O at 1.98–2.10 Å
Li ×1; neighbours 6 O at 2.00–2.04 Å
Co ×2; neighbours 6 O at 1.78–1.95 Å
Co ×2; neighbours 6 O at 1.91 Å
Co ×2; neighbours 6 O at 1.90–1.92 Å
O ×2; neighbours 3 Co at 1.90–1.93 Å, 3 Li at 2.07–2.11 Å
O ×2; neighbours 3 Co at 1.91 Å, 3 Li at 2.07–2.12 Å
O ×2; neighbours 1 Co at 1.78 Å, 5 Li at 1.96–2.04 Å
O ×2; neighbours 3 Co at 1.91 Å, 3 Li at 2.07 Å
O ×2; neighbours 3 Co at 1.90–1.95 Å, 3 Li at 2.09–2.19 Å
O ×2; neighbours 3 Co at 1.91 Å, 3 Li at 2.05–2.13 Å
O ×2; neighbours 2 Co at 1.86–1.90 Å, 4 Li at 1.98–2.10 Å
Volume 110.6 Å³ per formula unit, formation energy -559 kcal/mol